Polymorphs of BiMo2O10 (calculated, ±2 kcal/mol)

1) P-1, 187.5 Å³ per formula unit, relative energy 0.0 kcal/mol; a = 5.774 Å, b = 6.191 Å, c = 11.568 Å, α = 90.0 °, β = 89.9 °, γ = 65.1 °
   Bi: 10 O at 2.23–2.87 Å
   Mo: 5 O at 1.70–2.07 Å
   O: 0 to 2 O at 1.34 Å, 1 Bi at 2.23–2.87 Å, 0 to 2 Mo at 1.70–2.07 Å
2) P2_1/m, 187.5 Å³ per formula unit, relative energy 0.0 kcal/mol; a = 5.776 Å, b = 11.566 Å, c = 6.191 Å, β = 115.0 °
   Bi: 10 O at 2.23–2.87 Å
   Mo: 5 O at 1.70–2.07 Å
   O: 0 to 2 O at 1.34 Å, 1 Bi at 2.23–2.87 Å, 0 to 2 Mo at 1.70–2.07 Å

---

Polymorphs of BiMoO5 (±1.1 kcal/mol)

1) P2_1, 99.0 Å³ per formula unit, energy above the lowest 0.0 kcal/mol; a = 4.793 Å, b = 10.930 Å, c = 7.876 Å, β = 106.2 °
   Bi: 5 to 6 O at 2.02–2.90 Å
   Mo: 6 O at 1.67–2.41 Å
   O: 0 to 2 Mo at 1.67–2.41 Å, 0 to 3 Bi at 2.02–2.90 Å

2) P2_1/c, 97.0 Å³ per formula unit, energy above the lowest 1.8 kcal/mol; a = 10.951 Å, b = 4.887 Å, c = 14.493 Å, β = 90.4 °
   Bi: 4 to 6 O at 2.00–2.74 Å
   Mo: 6 O at 1.67–2.41 Å
   O: 0 to 2 Mo at 1.67–2.41 Å, 0 to 2 Bi at 2.00–2.74 Å

---

Polymorphs of BiN (±1.3 kJ/mol)

A) R3m, 35.5 Å³ per formula unit, relative energy 21.6 kJ/mol; a = 3.527 Å, c = 9.885 Å
   Bi (0.333, 0.667, 0.639): 3 N at 2.31 Å
   N (0.000, 0.000, 0.528): 3 Bi at 2.31 Å
B) Pmmn, 37.7 Å³ per formula unit, relative energy 0.0 kJ/mol; a = 3.542 Å, b = 4.476 Å, c = 4.753 Å; origin choice 2
   Bi (0.750, 0.750, 0.775): 4 N at 2.22–2.38 Å
   N (0.750, 0.250, 0.944): 4 Bi at 2.22–2.38 Å

---

Polymorphs of BiO2 (±0.5 kcal/mol)

a) Cm, 53.0 Å³ per formula unit, relative energy 13.0 kcal/mol
   Bi: 6 to 7 O at 2.00–2.91 Å
   O: 3 to 4 Bi at 2.00–2.91 Å
b) P1, 45.5 Å³ per formula unit, relative energy 9.7 kcal/mol
   Bi: 6 to 7 O at 1.99–2.70 Å
   O: 3 to 4 Bi at 1.99–2.70 Å
c) Cmc2_1, 48.0 Å³ per formula unit, relative energy 16.3 kcal/mol
   Bi: 6 O at 2.02–2.86 Å
   O: 2 to 4 Bi at 2.02–2.86 Å
d) Pmc2_1, 43.4 Å³ per formula unit, relative energy 10.3 kcal/mol
   Bi: 5 to 6 O at 2.00–2.74 Å
   O: 2 to 3 Bi at 2.00–2.74 Å
e) P6_3/mmc, 56.2 Å³ per formula unit, relative energy 28.6 kcal/mol
   Bi: 6 O at 2.25 Å
   O: 3 Bi at 2.25 Å
f) C2/c, 41.5 Å³ per formula unit, relative energy 0.0 kcal/mol
   Bi: 6 O at 2.07–2.81 Å
   O: 3 Bi at 2.07–2.81 Å
g) Ama2, 53.0 Å³ per formula unit, relative energy 13.6 kcal/mol
   Bi: 6 O at 2.05–2.81 Å
   O: 3 Bi at 2.05–2.81 Å
h) P1, 48.0 Å³ per formula unit, relative energy 12.6 kcal/mol
   Bi: 5 to 9 O at 2.01–2.92 Å
   O: 2 to 4 Bi at 2.01–2.92 Å